Relaxed crystal structures (computed, from a machine-learned potential, ±1.2 kcal/mol per atom)

LiCr3P4O15
Space group Pna2_1 (No. 33), 92 atoms in the conventional cell
Cell: a = 17.320 Å, b = 10.375 Å, c = 6.309 Å
Li ×4 at 0.7449 0.4506 0.6667; neighbours 5 O at 2.16–2.45 Å
Cr ×4 at 0.8996 0.9889 0.4000; neighbours 6 O at 1.95–2.04 Å
Cr ×4 at 0.8993 0.4884 0.4606; neighbours 6 O at 1.96–2.04 Å
Cr ×4 at 0.9994 0.7496 0.6807; neighbours 6 O at 1.91–2.03 Å
P ×4 at 0.8227 0.2441 0.3036; neighbours 4 O at 1.51–1.57 Å
P ×4 at 0.8225 0.7438 0.5547; neighbours 4 O at 1.51–1.56 Å
P ×4 at 0.9438 0.0054 0.9015; neighbours 4 O at 1.50–1.58 Å
P ×4 at 0.9440 0.5050 0.9586; neighbours 4 O at 1.50–1.59 Å
O ×4 at 0.8273 0.3425 0.4820; neighbours 1 P at 1.52 Å, 1 Cr at 1.97 Å, 1 Li at 2.16 Å
O ×4 at 0.7502 0.2916 0.1773; neighbours 2 P at 1.56 Å
O ×4 at 0.8094 0.1058 0.3726; neighbours 1 P at 1.52 Å, 1 Cr at 1.98 Å, 1 Li at 2.27 Å
O ×4 at 0.8287 0.8418 0.3761; neighbours 1 P at 1.52 Å, 1 Cr at 1.96 Å, 1 Li at 2.16 Å
O ×4 at 0.8091 0.6054 0.4858; neighbours 1 P at 1.52 Å, 1 Cr at 1.99 Å, 1 Li at 2.26 Å
O ×4 at 0.8893 0.7544 0.7074; neighbours 1 P at 1.51 Å, 1 Cr at 1.91 Å
O ×4 at 0.8930 0.9779 0.0895; neighbours 1 P at 1.50 Å, 1 Cr at 1.97 Å, 1 Li at 2.45 Å
O ×4 at 0.8974 0.0248 0.7038; neighbours 1 P at 1.50 Å, 1 Cr at 1.95 Å
O ×4 at 0.8902 0.2547 0.1536; neighbours 1 P at 1.51 Å, 1 Cr at 1.92 Å
O ×4 at 0.8975 0.5242 0.1562; neighbours 1 P at 1.50 Å, 1 Cr at 1.96 Å
O ×4 at 0.8942 0.4772 0.7696; neighbours 1 P at 1.50 Å, 1 Cr at 1.96 Å
O ×4 at 0.0031 0.1185 0.9435; neighbours 1 P at 1.58 Å, 2 Cr at 2.03 Å
O ×4 at 0.0071 0.8965 0.8749; neighbours 1 P at 1.58 Å, 2 Cr at 1.96–2.01 Å
O ×4 at 0.0077 0.3965 0.9860; neighbours 1 P at 1.59 Å, 2 Cr at 1.95–2.01 Å
O ×4 at 0.0032 0.6187 0.9177; neighbours 1 P at 1.58 Å, 2 Cr at 2.02–2.04 Å
Volume 283.4 Å³ per formula unit, formation energy -1319 kcal/mol

---

CuAl2
Space group I4/mcm (No. 140), 12 atoms in the conventional cell
Cell: a = 6.027 Å, c = 4.839 Å
Al ×8 at 0.1583 0.6583 0.5000; neighbours 4 Cu at 2.57 Å, 3 Al at 2.70–2.88 Å
Cu ×4 at 0.0000 0.0000 0.7500; neighbours 2 Cu at 2.42 Å, 8 Al at 2.57 Å
Volume 43.9 Å³ per formula unit, formation energy -10 kcal/mol